## Li2Mn2F7 polymorphs (calculated, machine-learned potential, ±1.7 kcal/mol)

A) P-1, 137.9 Å³ per formula unit, relative energy 2.6 kcal/mol
   Li: 4 F at 1.80–1.98 Å
   Mn: 6 F at 1.80–2.24 Å
   F: 1 to 3 Mn at 1.80–2.24 Å, 0 to 2 Li at 1.80–1.98 Å

B) P1, 129.8 Å³ per formula unit, relative energy 0.0 kcal/mol
   Li: 4 to 6 F at 1.80–2.30 Å
   Mn: 6 F at 1.83–2.19 Å
   F: 1 to 2 Mn at 1.83–2.19 Å, 0 to 2 Li at 1.80–2.30 Å

C) Cc, 129.6 Å³ per formula unit, relative energy 3.0 kcal/mol
   Li: 4 to 5 F at 1.78–2.36 Å
   Mn: 6 F at 1.84–2.35 Å
   F: 1 to 2 Mn at 1.84–2.35 Å, 0 to 2 Li at 1.78–2.36 Å

D) P2_1, 119.2 Å³ per formula unit, relative energy 2.5 kcal/mol
   Li: 4 to 5 F at 1.79–2.31 Å
   Mn: 6 F at 1.82–2.40 Å
   F: 1 to 3 Mn at 1.82–2.40 Å, 0 to 3 Li at 1.79–2.31 Å

E) P2_1, 126.7 Å³ per formula unit, relative energy 0.9 kcal/mol
   Li: 4 F at 1.83–2.07 Å
   Mn: 6 F at 1.81–2.14 Å
   F: 1 to 2 Mn at 1.81–2.14 Å, 0 to 2 Li at 1.83–2.07 Å

F) P2_1/c, 138.1 Å³ per formula unit, relative energy 2.3 kcal/mol
   Li: 4 F at 1.77–1.97 Å
   Mn: 6 F at 1.82–2.20 Å
   F: 1 to 2 Mn at 1.82–2.20 Å, 0 to 2 Li at 1.77–1.97 Å

---

## Li2Mn2H12P2O15 polymorphs (±20 kJ/mol)

A) C2/c, 309.6 Å³ per formula unit, relative energy 0.0 kJ/mol
   Li: 4 O at 1.89–2.06 Å
   Mn: 6 O at 1.86–2.27 Å
   P: 4 O at 1.50–1.57 Å
   H: 1 O at 0.97 Å
   O: 0 to 2 H at 0.97 Å, 0 to 1 Li at 1.89–2.06 Å, 0 to 1 P at 1.50–1.57 Å, 0 to 2 Mn at 1.86–2.27 Å

B) Cc, 309.6 Å³ per formula unit, relative energy 0.0 kJ/mol
   Li: 4 O at 1.89–2.06 Å
   Mn: 6 O at 1.86–2.27 Å
   P: 4 O at 1.50–1.57 Å
   H: 1 O at 0.97 Å
   O: 0 to 2 H at 0.97 Å, 0 to 1 Li at 1.89–2.06 Å, 0 to 1 P at 1.50–1.57 Å, 0 to 2 Mn at 1.86–2.27 Å